Crystal structures (computed, machine-learned potential, ±0.03 eV per atom)

### FeTeN2S2Cl5
Space group P2_1/c (No. 14), 44 atoms in the conventional cell
Cell: a = 7.325 Å, b = 12.196 Å, c = 12.304 Å, β = 97.45 °
Fe ×4 at 0.2266 0.1410 0.9610; neighbours 4 Cl at 2.18–2.21 Å
Te ×4 at 0.6399 0.0591 0.7589; neighbours 1 N at 1.96 Å, 1 Cl at 2.35 Å, 1 S at 2.44 Å
S ×4 at 0.1261 0.0189 0.3421; neighbours 1 N at 1.64 Å, 1 Te at 2.44 Å
S ×4 at 0.7899 0.3063 0.0833; neighbours 2 N at 1.55 Å
N ×4 at 0.8986 0.0848 0.5759; neighbours 2 S at 1.56–1.64 Å
N ×4 at 0.3448 0.6922 0.8288; neighbours 1 S at 1.55 Å, 1 Te at 1.96 Å
Cl ×4 at 0.6287 0.0045 0.3479; neighbours 1 Te at 2.35 Å
Cl ×4 at 0.5554 0.7656 0.1045; neighbours 1 Fe at 2.20 Å
Cl ×4 at 0.7698 0.8297 0.8614; neighbours 1 Fe at 2.21 Å
Cl ×4 at 0.2623 0.9669 0.9310; neighbours 1 Fe at 2.18 Å
Cl ×4 at 0.9655 0.2982 0.3708; neighbours 1 Fe at 2.21 Å
Volume 272.5 Å³ per formula unit, formation energy -3.46 eV per formula unit

---

### NiHoO3
Space group Pnma (No. 62), 20 atoms in the conventional cell
Cell: a = 5.605 Å, b = 7.290 Å, c = 5.122 Å
Ho ×4 at 0.9177 0.2500 0.4778; neighbours 9 O at 2.23–3.05 Å
Ni ×4 at 0.0000 0.5000 0.0000; neighbours 6 O at 1.91–2.05 Å
O ×8 at 0.8123 0.9492 0.6948; neighbours 2 Ni at 1.92–2.05 Å, 3 Ho at 2.28–2.53 Å
O ×4 at 0.9690 0.7500 0.1051; neighbours 2 Ni at 1.91 Å, 3 Ho at 2.23–3.05 Å
Volume 52.3 Å³ per formula unit, formation energy -12.70 eV per formula unit


Crystal structures (±0.05 eV/atom)

### MgMn2O4
Space group P1 (No. 1), 7 atoms in the conventional cell
Cell: a = 3.014 Å, b = 3.297 Å, c = 8.211 Å, α = 90.21 °, β = 92.57 °, γ = 112.24 °
Mg ×1 at 0.6566 0.2997 0.3210; neighbours 5 O at 1.94–2.27 Å
Mn ×1 at 0.3494 0.6937 0.6078; neighbours 5 O at 1.86–2.04 Å
Mn ×1 at 0.0083 0.9931 0.9609; neighbours 6 O at 1.92–2.49 Å
O ×1 at 0.3693 0.7173 0.8424; neighbours 4 Mn at 1.93–2.45 Å
O ×1 at 0.7185 0.2895 0.5971; neighbours 3 Mn at 1.86–2.04 Å, 1 Mg at 2.27 Å
O ×1 at 0.3187 0.6820 0.3734; neighbours 1 Mn at 1.92 Å, 3 Mg at 1.94–1.96 Å
O ×1 at 0.6418 0.2518 0.0786; neighbours 3 Mn at 1.92–2.49 Å, 1 Mg at 1.99 Å
Volume 75.4 Å³ per formula unit, formation energy -2.276 eV/atom

### PrPd2Si
Space group Pnma (No. 62), 16 atoms in the conventional cell
Cell: a = 7.568 Å, b = 6.834 Å, c = 5.614 Å
Pr ×4 at 0.9668 0.7500 0.8550; neighbours 10 Pd at 2.97–3.54 Å, 5 Si at 3.03–3.67 Å, 4 Pr at 3.82–3.96 Å
Si ×4 at 0.6252 0.7500 0.1499; neighbours 6 Pd at 2.50–2.65 Å, 5 Pr at 3.03–3.67 Å
Pd ×8 at 0.8272 0.5519 0.4064; neighbours 3 Si at 2.50–2.65 Å, 4 Pd at 2.71–3.12 Å, 5 Pr at 2.97–3.54 Å
Volume 72.6 Å³ per formula unit, formation energy -0.965 eV/atom

### Ba2NiMnClF7
Space group P2_1/m (No. 11), 24 atoms in the conventional cell
Cell: a = 7.653 Å, b = 5.808 Å, c = 8.892 Å, β = 106.24 °
Ba ×2 at 0.1976 0.2500 0.4262; neighbours 12 F at 2.73–3.11 Å
Ba ×2 at 0.8363 0.7500 0.0919; neighbours 6 F at 2.63–2.67 Å, 3 Cl at 3.33 Å
Mn ×2 at 0.6659 0.2500 0.7668; neighbours 5 F at 2.05–2.10 Å, 1 Cl at 2.60 Å
Ni ×2 at 0.3085 0.7500 0.6667; neighbours 5 F at 1.97–2.00 Å, 1 Cl at 2.47 Å
Cl ×2 at 0.6159 0.2500 0.0442; neighbours 1 Ni at 2.47 Å, 1 Mn at 2.60 Å, 3 Ba at 3.33 Å
F ×4 at 0.1384 0.0035 0.1523; neighbours 1 Mn at 2.08 Å, 3 Ba at 2.65–2.75 Å
F ×4 at 0.4850 0.5027 0.6621; neighbours 1 Ni at 1.98 Å, 1 Mn at 2.05 Å, 2 Ba at 2.97–3.11 Å
F ×4 at 0.8749 0.4922 0.3419; neighbours 1 Ni at 1.97 Å, 3 Ba at 2.63–2.76 Å
F ×2 at 0.2375 0.7500 0.4328; neighbours 1 Ni at 2.00 Å, 1 Mn at 2.10 Å, 2 Ba at 2.92 Å
Volume 189.7 Å³ per formula unit, formation energy -3.286 eV/atom

### PmCu2Cd
Space group Fm-3m (No. 225), 16 atoms in the conventional cell
Cell: a = 6.685 Å
Pm ×4 at 0.0000 0.0000 0.5000; neighbours 8 Cu at 2.89 Å, 6 Cd at 3.34 Å, 12 Pm at 4.73 Å
Cd ×4 at 0.0000 0.0000 0.0000; neighbours 8 Cu at 2.89 Å, 6 Pm at 3.34 Å
Cu ×8 at 0.2500 0.7500 0.7500; neighbours 4 Pm at 2.89 Å, 4 Cd at 2.89 Å
Volume 74.7 Å³ per formula unit, formation energy -0.214 eV/atom
Same arrangement of atoms: Li2PmGe